## Relaxed crystal structures (computed, from a machine-learned potential, ±5 kJ/mol per atom)

### GdOs2
Space group P6_3/mmc (No. 194), 12 atoms in the conventional cell
Cell: a = 5.309 Å, c = 8.843 Å
Gd ×4 at 0.3333 0.6667 0.0657
Os ×2 at 0.0000 0.0000 0.0000
Os ×6 at 0.8291 0.6583 0.2500
Volume 54.0 Å³ per formula unit, formation energy −60 kJ/mol
Same arrangement of atoms: LuFe2, KAu2, SmRe2, TmRe2

---

### Ta2VOs
Space group Fm-3m (No. 225), 16 atoms in the conventional cell
Cell: a = 6.299 Å
Ta ×8 at 0.7500 0.2500 0.7500
V ×4 at 0.0000 0.0000 0.0000
Os ×4 at 0.5000 0.5000 0.5000
Volume 62.5 Å³ per formula unit, formation energy −139 kJ/mol
Same arrangement of atoms: YbLuPd2, Cu2ZnAl, LiPt2Al, Rh2CdPb

---

### Na6Ca4Ta2P6S3O36
Space group Cc (No. 9), 228 atoms in the conventional cell
Cell: a = 15.505 Å, b = 8.837 Å, c = 22.514 Å, β = 91.02 °
Na ×4 at 0.3237 0.3292 0.2480
Na ×4 at 0.1721 0.8783 0.5906
Na ×4 at 0.4857 0.7982 0.5891
Na ×4 at 0.4936 0.5024 0.4923
Na ×4 at 0.0964 0.5895 0.8196
Na ×4 at 0.3377 0.9848 0.1616
Ca ×4 at 0.0105 0.0024 0.3365
Ca ×4 at 0.4642 0.4733 0.6659
Ca ×4 at 0.1650 0.5027 0.6895
Ca ×4 at 0.3414 0.0003 0.0132
Ta ×4 at 0.1765 0.4842 0.9763
Ta ×4 at 0.3281 0.0175 0.3326
P ×4 at 0.4804 0.1714 0.2482
P ×4 at 0.1660 0.1198 0.2395
P ×4 at 0.3214 0.6381 0.5891
P ×4 at 0.3427 0.6768 0.9181
P ×4 at 0.1857 0.1249 0.9346
P ×4 at 0.4908 0.1297 0.9178
S ×4 at 0.3381 0.6868 0.2535
S ×4 at 0.1637 0.2181 0.5741
S ×4 at 0.0291 0.6621 0.5783
O ×4 at 0.4985 0.2685 0.3013
O ×4 at 0.3916 0.5530 0.2684
O ×4 at 0.0712 0.0769 0.2438
O ×4 at 0.4612 0.7362 0.6919
O ×4 at 0.2061 0.9289 0.6827
O ×4 at 0.3690 0.2555 0.6967
O ×4 at 0.1440 0.3199 0.6228
O ×4 at 0.0903 0.6567 0.6283
O ×4 at 0.2939 0.5782 0.6493
O ×4 at 0.1586 0.6874 0.0182
O ×4 at 0.2529 0.4208 0.0398
O ×4 at 0.0755 0.3849 0.0236
O ×4 at 0.3589 0.7786 0.9697
O ×4 at 0.2037 0.0810 0.9977
O ×4 at 0.4506 0.1565 0.9770
O ×4 at 0.3210 0.2254 0.3609
O ×4 at 0.4337 0.9829 0.3798
O ×4 at 0.2669 0.9267 0.3992
O ×4 at 0.4101 0.4386 0.4063
O ×4 at 0.0112 0.2369 0.3796
O ×4 at 0.1034 0.9335 0.4091
O ×4 at 0.0946 0.1057 0.5694
O ×4 at 0.0005 0.8181 0.5719
O ×4 at 0.4093 0.5747 0.5750
O ×4 at 0.0438 0.4560 0.7398
O ×4 at 0.1798 0.7117 0.7533
O ×4 at 0.2477 0.3551 0.7522
O ×4 at 0.2550 0.5879 0.9276
O ×4 at 0.1885 0.3029 0.9312
O ×4 at 0.0787 0.5417 0.9250
O ×4 at 0.2486 0.8504 0.0800
O ×4 at 0.3218 0.1897 0.0859
O ×4 at 0.4566 0.9426 0.0864
O ×4 at 0.3880 0.0891 0.2617
O ×4 at 0.3516 0.8025 0.3009
O ×4 at 0.2185 0.0340 0.2918
Volume 771.1 Å³ per formula unit, formation energy −14394 kJ/mol

---

### TmI3O11
Space group P-1 (No. 2), 30 atoms in the conventional cell
Cell: a = 7.028 Å, b = 7.430 Å, c = 10.420 Å, α = 94.59 °, β = 105.74 °, γ = 112.28 °
Tm ×2 at 0.1009 0.9294 0.2911
I ×2 at 0.7151 0.1342 0.3366
I ×2 at 0.3222 0.3638 0.5834
I ×2 at 0.2626 0.2336 0.0447
O ×2 at 0.7691 0.2746 0.0683
O ×2 at 0.7022 0.0424 0.4892
O ×2 at 0.0694 0.1277 0.1337
O ×2 at 0.6134 0.3934 0.4586
O ×2 at 0.4256 0.0388 0.2456
O ×2 at 0.0885 0.2934 0.9096
O ×2 at 0.1380 0.2164 0.4157
O ×2 at 0.2425 0.0657 0.7459
O ×2 at 0.1060 0.3536 0.6483
O ×2 at 0.4359 0.4723 0.1518
O ×2 at 0.1759 0.6178 0.2724
Volume 237.1 Å³ per formula unit, formation energy −861 kJ/mol

---

### Cs2B6NO2
Space group P2_1/c (No. 14), 44 atoms in the conventional cell
Cell: a = 10.608 Å, b = 9.364 Å, c = 9.843 Å, β = 115.26 °
Cs ×4 at 0.4560 0.6778 0.7870
Cs ×4 at 0.0105 0.7426 0.0187
B ×4 at 0.7114 0.6495 0.6313
B ×4 at 0.7317 0.5417 0.5089
B ×4 at 0.5879 0.5094 0.5470
B ×4 at 0.7183 0.5020 0.7287
B ×4 at 0.8546 0.5318 0.6868
B ×4 at 0.7360 0.3921 0.6026
N ×4 at 0.7072 0.8108 0.6527
O ×4 at 0.8149 0.8823 0.6921
O ×4 at 0.5943 0.8690 0.6287
Volume 221.0 Å³ per formula unit, formation energy 218 kJ/mol

---

### HoHO2
Space group Pmn2_1 (No. 31), 8 atoms in the conventional cell
Cell: a = 3.481 Å, b = 4.839 Å, c = 5.438 Å
Ho ×2 at 0.0000 0.7183 0.9860
H ×2 at 0.5000 0.1772 0.9601
O ×2 at 0.5000 0.0124 0.8516
O ×2 at 0.0000 0.5164 0.6251
Volume 45.8 Å³ per formula unit, formation energy −1111 kJ/mol

---

### MgCo2S5
Space group P2_1/m (No. 11), 16 atoms in the conventional cell
Cell: a = 6.448 Å, b = 3.473 Å, c = 13.256 Å, β = 92.25 °
Mg ×2 at 0.0999 0.2500 0.7691
Co ×2 at 0.5278 0.7500 0.6030
Co ×2 at 0.4677 0.2500 0.1028
S ×2 at 0.6352 0.2500 0.2521
S ×2 at 0.3396 0.2500 0.5473
S ×2 at 0.3402 0.2500 0.9447
S ×2 at 0.8399 0.7500 0.8333
S ×2 at 0.1614 0.2500 0.3261
Volume 148.3 Å³ per formula unit, formation energy −401 kJ/mol

---

### Rb2AgAlBr6
Space group Fm-3m (No. 225), 40 atoms in the conventional cell
Cell: a = 10.559 Å
Rb ×8 at 0.7500 0.7500 0.2500
Al ×4 at 0.5000 0.5000 0.5000
Ag ×4 at 0.0000 0.0000 0.0000
Br ×24 at 0.7355 0.0000 0.0000
Volume 294.3 Å³ per formula unit, formation energy −1379 kJ/mol
Same arrangement of atoms: Cs2NaNdF6, Ba2NdMoO6, K2NaCuF6, Na2CuScF6

## Relaxed crystal structures (±0.9 kcal/mol per atom)

### Li2CrO3
Space group P1 (No. 1), 24 atoms in the conventional cell
Cell: a = 2.855 Å, b = 7.493 Å, c = 9.572 Å, α = 91.94 °, β = 98.38 °, γ = 100.58 °
Li ×1 at 0.3304 0.6666 0.9999; neighbours 6 O at 2.03–2.05 Å
Li ×1 at 0.8404 0.1668 0.5002; neighbours 6 O at 2.02–2.09 Å
Li ×1 at 0.5730 0.9165 0.2498; neighbours 6 O at 2.02–2.08 Å
Li ×1 at 0.0841 0.4167 0.7501; neighbours 6 O at 2.02–2.08 Å
Li ×1 at 0.7490 0.7453 0.7554; neighbours 6 O at 2.04–2.19 Å
Li ×1 at 0.2469 0.2448 0.2556; neighbours 6 O at 2.04–2.18 Å
Li ×1 at 0.9097 0.5880 0.2443; neighbours 6 O at 2.04–2.22 Å
Li ×1 at 0.4136 0.0886 0.7446; neighbours 6 O at 2.04–2.17 Å
Cr ×1 at 0.5133 0.4843 0.5035; neighbours 6 O at 1.75–2.04 Å
Cr ×1 at 0.1892 0.8493 0.4965; neighbours 6 O at 1.75–2.04 Å
Cr ×1 at 0.0027 0.9844 0.0034; neighbours 6 O at 1.75–2.04 Å
Cr ×1 at 0.6582 0.3487 0.9966; neighbours 6 O at 1.75–2.04 Å
O ×1 at 0.3695 0.8903 0.8853; neighbours 2 Cr at 1.85–1.98 Å, 4 Li at 2.03–2.15 Å
O ×1 at 0.8796 0.3899 0.3853; neighbours 2 Cr at 1.85–1.98 Å, 4 Li at 2.03–2.13 Å
O ×1 at 0.7624 0.9435 0.6147; neighbours 2 Cr at 1.85–1.98 Å, 4 Li at 2.03–2.16 Å
O ×1 at 0.2908 0.4429 0.1147; neighbours 2 Cr at 1.85–1.98 Å, 4 Li at 2.03–2.15 Å
O ×1 at 0.5729 0.7131 0.3920; neighbours 3 Cr at 1.97–2.04 Å, 3 Li at 2.08–2.22 Å
O ×1 at 0.0374 0.2128 0.8917; neighbours 3 Cr at 1.97–2.04 Å, 3 Li at 2.08–2.17 Å
O ×1 at 0.1324 0.6205 0.6080; neighbours 3 Cr at 1.97–2.04 Å, 3 Li at 2.08–2.19 Å
O ×1 at 0.6239 0.1204 0.1083; neighbours 3 Cr at 1.97–2.04 Å, 3 Li at 2.07–2.18 Å
O ×1 at 0.7072 0.5260 0.8827; neighbours 1 Cr at 1.75 Å, 5 Li at 2.02–2.07 Å
O ×1 at 0.1984 0.0264 0.3824; neighbours 1 Cr at 1.75 Å, 5 Li at 2.02–2.09 Å
O ×1 at 0.9542 0.8070 0.1173; neighbours 1 Cr at 1.75 Å, 5 Li at 2.03–2.07 Å
O ×1 at 0.4609 0.3072 0.6176; neighbours 1 Cr at 1.75 Å, 5 Li at 2.02–2.07 Å
Volume 49.7 Å³ per formula unit, formation energy −307 kcal/mol

### CaCo2O4
Space group Pbcm (No. 57), 28 atoms in the conventional cell
Cell: a = 3.105 Å, b = 9.720 Å, c = 9.472 Å
Ca ×4 at 0.1958 0.6460 0.7500; neighbours 8 O at 2.27–2.59 Å
Co ×8 at 0.7279 0.8895 0.9303; neighbours 6 O at 1.85–2.46 Å
O ×8 at 0.2888 0.0231 0.6068; neighbours 3 Co at 1.88–2.20 Å, 2 Ca at 2.35–2.41 Å
O ×4 at 0.1024 0.7500 0.5000; neighbours 4 Co at 1.90–2.46 Å, 2 Ca at 2.59 Å
O ×4 at 0.6946 0.6830 0.2500; neighbours 2 Co at 1.85 Å, 2 Ca at 2.27 Å
Volume 71.5 Å³ per formula unit, formation energy −287 kcal/mol

### MgMn12O17F7
Space group P1 (No. 1), 37 atoms in the conventional cell
Cell: a = 4.663 Å, b = 5.598 Å, c = 14.674 Å, α = 89.85 °, β = 86.12 °, γ = 89.29 °
Mg ×1 at 0.5003 0.0709 0.7428; neighbours 2 F at 1.89–2.02 Å, 4 O at 1.92–2.02 Å
Mn ×1 at 0.0062 0.1727 0.4080; neighbours 4 O at 1.84–2.15 Å, 2 F at 2.01–2.27 Å
Mn ×1 at 0.0170 0.8381 0.2459; neighbours 4 O at 1.82–2.07 Å, 2 F at 1.96–2.22 Å
Mn ×1 at 0.0281 0.1732 0.0843; neighbours 4 O at 1.80–2.07 Å, 2 F at 1.98–2.27 Å
Mn ×1 at 0.0161 0.3450 0.7418; neighbours 5 O at 1.81–2.15 Å, 1 F at 2.29 Å, 2 Mn at 2.72–2.73 Å
Mn ×1 at 0.0241 0.8434 0.5770; neighbours 4 O at 1.98–2.24 Å, 2 F at 2.07–2.32 Å
Mn ×1 at 0.0092 0.8176 0.9141; neighbours 3 O at 1.98–2.30 Å, 3 F at 2.07–2.12 Å
Mn ×1 at 0.5326 0.3286 0.9282; neighbours 4 O at 1.88–2.07 Å, 2 F at 2.12–2.18 Å
Mn ×1 at 0.4610 0.3830 0.5782; neighbours 5 O at 1.82–2.00 Å, 1 F at 2.00 Å, 1 Mn at 2.77 Å
Mn ×1 at 0.4839 0.3721 0.2572; neighbours 5 O at 1.81–1.95 Å, 1 F at 2.01 Å, 1 Mn at 2.79 Å
Mn ×1 at 0.5101 0.6371 0.0959; neighbours 4 O at 1.81–1.96 Å, 2 F at 1.93–1.96 Å, 1 Mn at 2.79 Å
Mn ×1 at 0.4683 0.6484 0.4183; neighbours 5 O at 1.86–1.96 Å, 1 F at 1.99 Å, 1 Mn at 2.77 Å
Mn ×1 at 0.5071 0.5939 0.7563; neighbours 5 O at 1.74–1.93 Å, 1 F at 1.92 Å, 2 Mn at 2.72–2.73 Å
O ×1 at 0.2146 0.1319 0.2977; neighbours 3 Mn at 1.84–2.07 Å
O ×1 at 0.2191 0.1450 0.6490; neighbours 3 Mn at 1.95–2.23 Å, 1 Mg at 2.00 Å
O ×1 at 0.2379 0.1323 0.9775; neighbours 3 Mn at 1.80–2.30 Å
O ×1 at 0.2296 0.8813 0.1390; neighbours 3 Mn at 1.82–2.06 Å
O ×1 at 0.2278 0.9108 0.4570; neighbours 3 Mn at 1.90–1.98 Å
O ×1 at 0.3089 0.8214 0.8117; neighbours 2 Mn at 1.74–1.98 Å, 1 Mg at 1.92 Å
O ×1 at 0.2369 0.4288 0.4822; neighbours 3 Mn at 1.82–2.15 Å
O ×1 at 0.2901 0.4056 0.1489; neighbours 3 Mn at 1.81–2.07 Å
O ×1 at 0.2659 0.6068 0.3130; neighbours 3 Mn at 1.81–2.03 Å
O ×1 at 0.2566 0.5964 0.6566; neighbours 4 Mn at 1.87–2.15 Å
O ×1 at 0.3229 0.3447 0.8167; neighbours 3 Mn at 1.84–1.96 Å, 1 Mg at 2.02 Å
O ×1 at 0.7454 0.3975 0.0297; neighbours 3 Mn at 1.89–2.01 Å
O ×1 at 0.7188 0.6175 0.1951; neighbours 3 Mn at 1.81–2.05 Å
O ×1 at 0.6960 0.3866 0.3607; neighbours 3 Mn at 1.87–2.02 Å
O ×1 at 0.6706 0.6278 0.5236; neighbours 3 Mn at 1.84–2.24 Å
O ×1 at 0.7878 0.5382 0.8397; neighbours 4 Mn at 1.87–2.21 Å
O ×1 at 0.6934 0.3506 0.6800; neighbours 3 Mn at 1.81–1.93 Å, 1 Mg at 2.01 Å
F ×1 at 0.3028 0.6259 0.9863; neighbours 3 Mn at 1.93–2.12 Å
F ×1 at 0.7583 0.1367 0.1934; neighbours 3 Mn at 1.98–2.22 Å
F ×1 at 0.7382 0.1436 0.5203; neighbours 3 Mn at 2.00–2.32 Å
F ×1 at 0.7505 0.8674 0.3549; neighbours 3 Mn at 1.96–2.27 Å
F ×1 at 0.7481 0.8798 0.0327; neighbours 3 Mn at 1.96–2.27 Å
F ×1 at 0.7869 0.0794 0.8404; neighbours 1 Mg at 2.02 Å, 3 Mn at 2.12–2.29 Å
F ×1 at 0.7429 0.8273 0.6918; neighbours 1 Mg at 1.89 Å, 2 Mn at 1.92–2.07 Å
Volume 382.1 Å³ per formula unit, formation energy −1834 kcal/mol

### Na4UC3O11
Space group P-3c1 (No. 165), 76 atoms in the conventional cell
Cell: a = 9.285 Å, c = 12.740 Å
Na ×12 at 0.6923 0.1257 0.8751; neighbours 6 O at 2.28–3.01 Å
Na ×2 at 0.0000 0.0000 0.5000; neighbours 6 O at 2.42 Å
Na ×2 at 0.0000 0.0000 0.7500; neighbours 6 O at 2.46 Å
U ×4 at 0.6667 0.3333 0.6300; neighbours 8 O at 1.82–2.41 Å
C ×12 at 0.2532 0.9254 0.8716; neighbours 3 O at 1.25–1.30 Å
O ×12 at 0.6244 0.8551 0.8555; neighbours 1 C at 1.30 Å, 2 Na at 2.28–3.01 Å, 1 U at 2.38 Å
O ×12 at 0.4046 0.9544 0.8820; neighbours 1 C at 1.30 Å, 1 Na at 2.33 Å, 1 U at 2.41 Å
O ×12 at 0.2147 0.0363 0.8776; neighbours 1 C at 1.25 Å, 3 Na at 2.31–2.46 Å
O ×4 at 0.6667 0.3333 0.4869; neighbours 1 U at 1.82 Å, 3 Na at 2.50 Å
O ×4 at 0.6667 0.3333 0.7733; neighbours 1 U at 1.83 Å, 3 Na at 2.43 Å
Volume 237.8 Å³ per formula unit, formation energy −976 kcal/mol